# Crystal structures (calculated, machine-learned potential, ±5 kJ/mol per atom)

### MgYTl
Space group P-62m (No. 189), 9 atoms in the conventional cell
Cell: a = 7.474 Å, c = 4.579 Å
Y ×3 at 0.4279 0.4279 0.0000; neighbours 5 Tl at 3.19 Å, 6 Mg at 3.35–3.60 Å, 6 Y at 3.85–4.58 Å
Mg ×3 at 0.0000 0.2440 0.5000; neighbours 4 Tl at 2.88–2.93 Å, 2 Mg at 3.16 Å, 6 Y at 3.35–3.60 Å
Tl ×2 at 0.6667 0.3333 0.5000; neighbours 3 Mg at 2.88 Å, 6 Y at 3.19 Å
Tl ×1 at 0.0000 0.0000 0.0000; neighbours 6 Mg at 2.93 Å, 3 Y at 3.20 Å
Volume 73.8 Å³ per formula unit, formation energy -147 kJ/mol
Same arrangement of atoms: YbMnGe, MgYGa, MgDyIn, NaSrP

---

### ZrSn
Space group Amm2 (No. 38), 20 atoms in the conventional cell
Cell: a = 5.348 Å, b = 15.481 Å, c = 5.384 Å
Zr ×4 at 0.0000 0.1006 0.8452; neighbours 7 Sn at 3.01–3.19 Å, 7 Zr at 3.11–4.00 Å
Zr ×2 at 0.5000 0.5000 0.2784; neighbours 4 Sn at 3.01–3.49 Å, 8 Zr at 3.08–3.20 Å
Zr ×4 at 0.5000 0.3956 0.7917; neighbours 7 Sn at 3.00–3.15 Å, 7 Zr at 3.08–4.00 Å
Sn ×4 at 0.0000 0.3015 0.8280; neighbours 5 Zr at 3.01–3.17 Å, 5 Sn at 3.08–3.15 Å
Sn ×4 at 0.5000 0.1940 0.7984; neighbours 6 Zr at 3.00–3.12 Å, 4 Sn at 3.15–3.20 Å
Sn ×2 at 0.0000 0.5000 0.8625; neighbours 10 Zr at 3.03–3.49 Å, 2 Sn at 3.08 Å
Volume 44.6 Å³ per formula unit, formation energy -66 kJ/mol

---

### Nd2AgHg
Space group Fm-3m (No. 225), 16 atoms in the conventional cell
Cell: a = 7.453 Å
Nd ×8 at 0.2500 0.7500 0.7500; neighbours 4 Hg at 3.23 Å, 4 Ag at 3.23 Å, 6 Nd at 3.73 Å
Ag ×4 at 0.0000 0.5000 0.5000; neighbours 8 Nd at 3.23 Å
Hg ×4 at 0.0000 0.0000 0.5000; neighbours 8 Nd at 3.23 Å
Volume 103.5 Å³ per formula unit, formation energy -168 kJ/mol
Same arrangement of atoms: Y2AuPb, Lu2ZnHg, Ca2CdGe, NaAc2Pb